## Relaxed crystal structure (computed, from a machine-learned potential, ±0.03 eV per atom)

SrPr12Al12Si18N36O18
Space group I-43m (No. 217), 194 atoms in the conventional cell
Cell: a = 13.289 Å
Sr ×2 at 0.5000 0.5000 0.5000; neighbours 12 N at 2.87 Å
Pr ×24 at 0.9499 0.6260 0.6260; neighbours 4 N at 2.40–2.87 Å, 5 O at 2.44–3.09 Å
Al ×24 at 0.5079 0.6840 0.6840; neighbours 3 N at 1.91 Å, 1 O at 2.10 Å
Si ×24 at 0.6798 0.8409 0.8409; neighbours 1 O at 1.67 Å, 3 N at 1.72–1.84 Å
Si ×12 at 0.5000 0.5000 0.1975; neighbours 4 N at 1.72–1.76 Å
N ×24 at 0.6146 0.9271 0.9271; neighbours 2 Si at 1.76–1.84 Å, 3 Pr at 2.41–2.87 Å
N ×24 at 0.9003 0.7489 0.7489; neighbours 2 Si at 1.72 Å, 1 Al at 1.91 Å, 1 Pr at 2.40 Å
N ×24 at 0.7997 0.9435 0.9435; neighbours 1 Si at 1.72 Å, 2 Al at 1.91 Å, 1 Sr at 2.87 Å
O ×24 at 0.5876 0.7805 0.7805; neighbours 1 Si at 1.67 Å, 1 Al at 2.10 Å, 3 Pr at 2.54–3.09 Å
O ×12 at 0.0000 0.5000 0.7500; neighbours 4 Pr at 2.44 Å
Volume 1173.4 Å³ per formula unit, formation energy -144.64 eV per formula unit

* * *

## Relaxed crystal structures (±0.7 kcal/mol per atom)

### Sr3Pr10Al12Si18N36O18
Space group P1 (No. 1), 97 atoms in the conventional cell
Cell: a = 11.526 Å, b = 11.542 Å, c = 11.568 Å, α = 109.38 °, β = 109.51 °, γ = 109.27 °
Sr: neighbours 5 to 6 N at 2.55–3.36 Å, 0 to 5 O at 2.59–3.22 Å
Pr: neighbours 3 to 5 O at 2.31–3.32 Å, 4 to 5 N at 2.46–3.42 Å
Al: neighbours 1 O at 1.75–1.82 Å, 3 N at 1.81–1.89 Å
Si: neighbours 3 to 4 N at 1.70–1.77 Å, 0 to 1 O at 1.63–1.66 Å
N: neighbours 1 to 2 Si at 1.70–1.77 Å, 0 to 2 Al at 1.81–1.89 Å, 0 to 3 Pr at 2.46–3.42 Å, 0 to 2 Sr at 2.55–3.36 Å
O: neighbours 0 to 1 Si at 1.63–1.66 Å, 0 to 1 Al at 1.75–1.82 Å, 1 to 4 Pr at 2.31–3.32 Å, 0 to 1 Sr at 2.59–3.22 Å
Volume 1188.5 Å³ per formula unit, formation energy −4697 kcal/mol

### AlNS2O8
Space group P1 (No. 1), 12 atoms in the conventional cell
Cell: a = 4.726 Å, b = 4.729 Å, c = 8.213 Å, α = 88.65 °, β = 79.46 °, γ = 60.05 °
Al ×1 at 0.0140 0.9957 0.0125; neighbours 6 O at 1.81–1.96 Å
S ×1 at 0.6071 0.6909 0.1988; neighbours 4 O at 1.41–1.49 Å
S ×1 at 0.4258 0.2992 0.8113; neighbours 4 O at 1.44–1.59 Å
N ×1 at 0.7959 0.0529 0.5346; neighbours 1 O at 1.36 Å
O ×1 at 0.3253 0.7233 0.1278; neighbours 1 S at 1.49 Å, 1 Al at 1.81 Å
O ×1 at 0.9023 0.3702 0.1283; neighbours 1 S at 1.49 Å, 1 Al at 1.81 Å
O ×1 at 0.1444 0.6241 0.8567; neighbours 1 S at 1.44 Å, 1 Al at 1.96 Å
O ×1 at 0.6782 0.9476 0.1297; neighbours 1 S at 1.49 Å, 1 Al at 1.81 Å
O ×1 at 0.7287 0.2458 0.8568; neighbours 1 S at 1.44 Å, 1 Al at 1.95 Å
O ×1 at 0.3519 0.0422 0.8550; neighbours 1 S at 1.44 Å, 1 Al at 1.96 Å
O ×1 at 0.5369 0.7169 0.3742; neighbours 1 S at 1.41 Å
O ×1 at 0.4895 0.2913 0.6142; neighbours 1 N at 1.36 Å, 1 S at 1.59 Å
Volume 155.9 Å³ per formula unit, formation energy −388 kcal/mol

### AlNS2O20
Space group P1 (No. 1), 96 atoms in the conventional cell
Cell: a = 11.096 Å, b = 11.195 Å, c = 11.208 Å, α = 89.94 °, β = 89.39 °, γ = 89.72 °
Al: neighbours 6 O at 1.84–2.02 Å
S: neighbours 4 O at 1.44–1.51 Å
O: neighbours 0 to 1 S at 1.44–1.51 Å, 0 to 1 O at 1.21–1.27 Å, 0 to 1 Al at 1.84–2.02 Å
Volume 348.1 Å³ per formula unit, formation energy −105 kcal/mol

### AlNSe2O8
Space group P1 (No. 1), 12 atoms in the conventional cell
Cell: a = 4.919 Å, b = 4.921 Å, c = 7.350 Å, α = 91.94 °, β = 91.82 °, γ = 119.70 °
Al ×1 at 0.9747 0.0296 0.9938; neighbours 6 O at 1.83–1.96 Å
Se ×1 at 0.3301 0.7163 0.2252; neighbours 4 O at 1.63 Å
Se ×1 at 0.6153 0.3398 0.7662; neighbours 3 O at 1.67 Å
N ×1 at 0.8619 0.8614 0.4856; neighbours 1 O at 1.07 Å
O ×1 at 0.0360 0.3683 0.1679; neighbours 1 Se at 1.63 Å, 1 Al at 1.96 Å
O ×1 at 0.6666 0.7635 0.1612; neighbours 1 Se at 1.64 Å, 1 Al at 1.95 Å
O ×1 at 0.2959 0.3094 0.8609; neighbours 1 Se at 1.68 Å, 1 Al at 1.84 Å
O ×1 at 0.2641 0.9939 0.1625; neighbours 1 Se at 1.63 Å, 1 Al at 1.94 Å
O ×1 at 0.9130 0.6879 0.8487; neighbours 1 Se at 1.68 Å, 1 Al at 1.85 Å
O ×1 at 0.6735 0.0680 0.8622; neighbours 1 Se at 1.67 Å, 1 Al at 1.83 Å
O ×1 at 0.3700 0.7521 0.4491; neighbours 1 Se at 1.64 Å
O ×1 at 0.9988 0.1097 0.5167; neighbours 1 N at 1.07 Å
Volume 154.2 Å³ per formula unit, formation energy −315 kcal/mol